## Crystal structures of AgInS2 (calculated, machine-learned potential, ±7 meV/atom)

a) Pna2_1, 96.3 Å³ per formula unit, energy above the lowest 0 meV/atom
   In: 4 S at 2.45 Å
   Ag: 4 S at 2.54–2.56 Å
   S: 2 In at 2.45 Å, 2 Ag at 2.55 Å
   S: 2 In at 2.45 Å, 2 Ag at 2.54–2.56 Å

b) R-3m, 77.7 Å³ per formula unit, energy above the lowest 31 meV/atom
   In: 6 S at 2.62 Å
   Ag: 6 S at 2.76 Å
   S: 3 In at 2.62 Å, 3 Ag at 2.76 Å

c) R3m, 85.3 Å³ per formula unit, energy above the lowest 56 meV/atom
   In: 6 S at 2.56–2.68 Å
   Ag: 4 S at 2.42–2.70 Å
   S: 1 Ag at 2.42 Å, 3 In at 2.56 Å
   S: 3 In at 2.68 Å, 3 Ag at 2.70 Å

d) I-42d, 96.1 Å³ per formula unit, energy above the lowest 0 meV/atom
   In: 4 S at 2.45 Å
   Ag: 4 S at 2.55 Å
   S: 2 In at 2.45 Å, 2 Ag at 2.55 Å

* * *

## Crystal structures of AgInTe2

a) P-4m2, 130.8 Å³ per formula unit, relative energy 10 meV/atom; a = 4.475 Å, c = 6.532 Å
   In (0.500, 0.500, 0.500): 4 Te at 2.79 Å
   Ag (0.000, 0.000, 0.000): 4 Te at 2.75 Å
   Te (0.000, 0.500, 0.245): 2 Ag at 2.75 Å, 2 In at 2.79 Å

b) R-3m, 104.6 Å³ per formula unit, relative energy 77 meV/atom; a = 4.194 Å, c = 20.594 Å
   In (0.333, 0.667, 0.167): 6 Te at 2.98 Å
   Ag (0.000, 0.000, 0.000): 6 Te at 2.95 Å
   Te (0.000, 0.000, 0.251): 3 Ag at 2.95 Å, 3 In at 2.98 Å

c) I-42d, 131.0 Å³ per formula unit, relative energy 0 meV/atom; a = 6.431 Å, c = 12.675 Å
   In (0.500, 0.000, 0.750): 4 Te at 2.78 Å
   Ag (0.500, 0.000, 0.250): 4 Te at 2.76 Å
   Te (0.250, 0.248, 0.375): 2 Ag at 2.76 Å, 2 In at 2.78 Å

* * *

## Crystal structures of AgLaO3

1) Pm-3m, 65.9 Å³ per formula unit, energy above the lowest 150 meV/atom; a = 4.039 Å
   La (0.500, 0.500, 0.500): 12 O at 2.86 Å
   Ag (0.000, 0.000, 0.000): 6 O at 2.02 Å
   O (0.500, 0.000, 0.000): 2 Ag at 2.02 Å, 4 La at 2.86 Å
2) R-3c, 66.3 Å³ per formula unit, energy above the lowest 0 meV/atom; a = 5.862 Å, c = 13.371 Å
   La (0.333, 0.667, 0.417): 9 O at 2.39–2.85 Å
   Ag (0.333, 0.667, 0.667): 6 O at 2.10 Å
   O (0.667, 0.742, 0.083): 2 Ag at 2.10 Å, 3 La at 2.39–2.85 Å

* * *

## Crystal structures of AgLuS2 (±3 kJ/mol)

1) P4/mmm, 79.7 Å³ per formula unit, relative energy 45.8 kJ/mol
   Lu: 6 S at 2.66–2.74 Å
   Ag: 6 S at 2.66–2.74 Å
   S: 2 Ag at 2.66 Å, 4 Lu at 2.74 Å
   S: 2 Lu at 2.66 Å, 4 Ag at 2.74 Å
2) I4_1/amd, 82.5 Å³ per formula unit, relative energy 0.0 kJ/mol
   Lu: 6 S at 2.66–2.68 Å
   Ag: 6 S at 2.68–3.10 Å
   S: 3 Lu at 2.66–2.68 Å, 3 Ag at 2.68–3.10 Å
3) Imma, 82.5 Å³ per formula unit, relative energy 0.0 kJ/mol
   Lu: 6 S at 2.66–2.69 Å
   Ag: 6 S at 2.68–3.15 Å
   S: 3 Lu at 2.66–2.68 Å, 3 Ag at 2.68–3.15 Å
   S: 3 Lu at 2.66–2.69 Å, 3 Ag at 2.69–3.06 Å

* * *

## Crystal structures of AgMg2WO6 (±6 kJ/mol)

a) P1, 112.1 Å³ per formula unit, energy above the lowest 0.0 kJ/mol; a = 5.105 Å, b = 5.289 Å, c = 5.495 Å, α = 63.1 °, β = 89.6 °, γ = 61.6 °
   Mg: 6 O at 1.97–2.43 Å
   Ag: 6 O at 2.08–2.67 Å
   W: 6 O at 1.84–2.07 Å
   O: 2 Mg at 1.97–2.43 Å, 1 W at 1.84–2.07 Å, 1 Ag at 2.08–2.67 Å
b) P2_1/c, 111.2 Å³ per formula unit, energy above the lowest 13.3 kJ/mol; a = 5.103 Å, b = 5.287 Å, c = 9.617 Å, β = 121.0 °
   Mg: 6 O at 2.03–2.31 Å
   Ag: 6 O at 1.99–2.76 Å
   W: 6 O at 1.88–1.97 Å
   O: 1 W at 1.88–1.97 Å, 2 Mg at 2.03–2.31 Å, 1 Ag at 1.99–2.76 Å

* * *

## Crystal structures of AgMgBiO5 (±7 meV/atom)

1) P2_1/c, 112.0 Å³ per formula unit, energy above the lowest 0 meV/atom
   Mg: 6 O at 1.95–2.22 Å
   Ag: 5 O at 1.95–2.57 Å
   Bi: 6 O at 2.05–2.18 Å
   O: 0 to 2 Ag at 1.95–2.57 Å, 1 to 2 Bi at 2.05–2.18 Å, 1 to 2 Mg at 1.95–2.22 Å

2) P2_1/c, 99.6 Å³ per formula unit, energy above the lowest 13 meV/atom
   Mg: 6 O at 1.96–2.19 Å
   Ag: 4 to 6 O at 1.91–2.75 Å
   Bi: 6 O at 2.08–2.56 Å
   O: 0 to 2 Ag at 1.91–2.75 Å, 0 to 2 Bi at 2.08–2.56 Å, 0 to 1 O at 1.45–1.47 Å, 0 to 2 Mg at 1.96–2.19 Å